## Crystal structures (calculated, ±5 kJ/mol per atom)

### Li7Ni3Si2O12
Space group P1 (No. 1), 24 atoms in the conventional cell
Cell: a = 4.801 Å, b = 4.802 Å, c = 9.522 Å, α = 80.26 °, β = 85.68 °, γ = 60.40 °
Li ×1 at 0.6594 0.6641 0.9964; neighbours 6 O at 1.97–2.19 Å
Li ×1 at 0.6653 0.4165 0.7502; neighbours 6 O at 2.03–2.05 Å
Li ×1 at 0.3401 0.8207 0.5044; neighbours 6 O at 1.98–2.16 Å
Li ×1 at 0.3425 0.3342 0.9969; neighbours 6 O at 1.98–2.17 Å
Li ×1 at 0.6581 0.1817 0.5055; neighbours 6 O at 1.95–2.22 Å
Li ×1 at 0.9894 0.4981 0.5025; neighbours 6 O at 1.97–2.17 Å
Li ×1 at 0.9988 0.0069 0.9964; neighbours 6 O at 1.98–2.16 Å
Si ×1 at 0.3312 0.0839 0.7498; neighbours 6 O at 1.80–1.82 Å
Si ×1 at 0.9985 0.7494 0.7499; neighbours 6 O at 1.80–1.82 Å
Ni ×1 at 0.6673 0.9148 0.2503; neighbours 6 O at 1.99–2.02 Å
Ni ×1 at 0.0054 0.2510 0.2496; neighbours 6 O at 1.88–2.03 Å
Ni ×1 at 0.3374 0.5840 0.2500; neighbours 6 O at 1.85–1.89 Å
O ×1 at 0.6471 0.5422 0.3714; neighbours 3 Ni at 1.86–2.03 Å, 3 Li at 1.95–2.04 Å
O ×1 at 0.3353 0.9324 0.1304; neighbours 3 Ni at 1.85–2.02 Å, 3 Li at 1.99–2.14 Å
O ×1 at 0.2955 0.7519 0.8537; neighbours 2 Si at 1.80 Å, 4 Li at 1.98–2.15 Å
O ×1 at 0.6634 0.8246 0.6447; neighbours 2 Si at 1.81 Å, 4 Li at 1.97–2.17 Å
O ×1 at 0.0349 0.0810 0.6447; neighbours 2 Si at 1.81 Å, 4 Li at 1.99–2.14 Å
O ×1 at 0.3184 0.2345 0.3638; neighbours 3 Ni at 1.88–2.02 Å, 3 Li at 2.03–2.16 Å
O ×1 at 0.6676 0.0093 0.8549; neighbours 2 Si at 1.81 Å, 4 Li at 1.97–2.17 Å
O ×1 at 0.6648 0.3079 0.1368; neighbours 3 Ni at 1.89–2.01 Å, 3 Li at 1.97–2.12 Å
O ×1 at 0.0376 0.3800 0.8547; neighbours 2 Si at 1.81 Å, 4 Li at 1.98–2.19 Å
O ×1 at 0.0247 0.6015 0.1371; neighbours 3 Ni at 1.87–2.02 Å, 3 Li at 2.02–2.16 Å
O ×1 at 0.2918 0.4523 0.6458; neighbours 2 Si at 1.80 Å, 4 Li at 1.97–2.13 Å
O ×1 at 0.0256 0.8769 0.3602; neighbours 3 Ni at 1.87–2.00 Å, 3 Li at 2.01–2.22 Å
Volume 188.1 Å³ per formula unit, formation energy -5010 kJ/mol

### Cr3O8
Space group C2 (No. 5), 22 atoms in the conventional cell
Cell: a = 8.685 Å, b = 5.390 Å, c = 5.943 Å, β = 90.72 °
Cr ×4 at 0.3556 0.0007 0.2469; neighbours 4 O at 1.58–1.72 Å
Cr ×2 at 0.5000 0.5085 0.5000; neighbours 6 O at 1.83–1.94 Å
O ×4 at 0.5312 0.7401 0.7206; neighbours 2 Cr at 1.72–1.83 Å
O ×4 at 0.2180 0.0015 0.4358; neighbours 2 Cr at 1.65–1.94 Å
O ×4 at 0.4677 0.2525 0.2819; neighbours 2 Cr at 1.68–1.91 Å
O ×4 at 0.7122 0.0011 0.0002; neighbours 1 Cr at 1.58 Å
Volume 139.1 Å³ per formula unit, formation energy -1717 kJ/mol

### BeO
Space group F-43m (No. 216), 8 atoms in the conventional cell
Cell: a = 3.786 Å
Be ×4 at 0.0000 0.0000 0.0000; neighbours 4 O at 1.64 Å
O ×4 at 0.2500 0.2500 0.7500; neighbours 4 Be at 1.64 Å
Volume 13.6 Å³ per formula unit, formation energy -609 kJ/mol

### Cu3PbVSe4
Space group P-43m (No. 215), 9 atoms in the conventional cell
Cell: a = 5.982 Å
V ×1 at 0.0000 0.0000 0.0000; neighbours 4 Se at 2.36 Å
Cu ×3 at 0.0000 0.5000 0.0000; neighbours 4 Se at 2.52 Å
Pb ×1 at 0.5000 0.5000 0.5000; neighbours 4 Se at 2.82 Å
Se ×4 at 0.2282 0.2282 0.2282; neighbours 1 V at 2.36 Å, 3 Cu at 2.52 Å, 1 Pb at 2.82 Å
Volume 214.1 Å³ per formula unit, formation energy -265 kJ/mol

### CaPb3
Space group Pm-3m (No. 221), 4 atoms in the conventional cell
Cell: a = 4.855 Å
Ca ×1 at 0.0000 0.0000 0.0000; neighbours 12 Pb at 3.43 Å
Pb ×3 at 0.0000 0.5000 0.5000; neighbours 8 Pb at 3.43 Å, 4 Ca at 3.43 Å
Volume 114.5 Å³ per formula unit, formation energy -144 kJ/mol

### AgHg3As2Cl3
Space group C2/c (No. 15), 108 atoms in the conventional cell
Cell: a = 24.372 Å, b = 9.147 Å, c = 14.709 Å, β = 123.85 °
Ag ×4 at 0.0000 0.6529 0.2500; neighbours 4 Cl at 2.49–2.80 Å
Ag ×8 at 0.3321 0.2755 0.7262; neighbours 4 Cl at 2.49–2.78 Å
Hg ×8 at 0.8345 0.4984 0.5004; neighbours 2 As at 2.49 Å, 4 Cl at 3.09–3.15 Å
Hg ×4 at 0.0000 0.8068 0.7500; neighbours 2 As at 2.49 Å, 2 Cl at 2.82 Å
Hg ×8 at 0.1680 0.2881 0.7488; neighbours 2 As at 2.49 Å, 2 Cl at 2.77–2.84 Å
Hg ×8 at 0.6689 0.5004 0.0025; neighbours 2 As at 2.48 Å, 3 Cl at 3.04–3.21 Å
Hg ×4 at 0.0000 0.0000 0.5000; neighbours 2 As at 2.48 Å, 4 Cl at 3.15–3.17 Å
Hg ×4 at 0.0000 0.5000 0.5000; neighbours 2 As at 2.49 Å, 4 Cl at 3.10–3.12 Å
As ×8 at 0.2692 0.8580 0.5539; neighbours 1 As at 2.38 Å, 3 Hg at 2.48 Å
As ×8 at 0.9330 0.1360 0.0506; neighbours 1 As at 2.38 Å, 3 Hg at 2.48–2.49 Å
As ×8 at 0.1004 0.3577 0.5516; neighbours 1 As at 2.38 Å, 3 Hg at 2.49 Å
Cl ×8 at 0.7368 0.8897 0.2414; neighbours 1 Ag at 2.49 Å, 2 Hg at 2.77–3.13 Å
Cl ×4 at 0.7500 0.2500 0.0000; neighbours 2 Ag at 2.78 Å, 4 Hg at 3.04–3.09 Å
Cl ×8 at 0.0758 0.5756 0.7484; neighbours 2 Ag at 2.75–2.80 Å, 3 Hg at 2.82–3.15 Å
Cl ×8 at 0.1133 0.9845 0.2511; neighbours 1 Ag at 2.49 Å, 3 Hg at 2.84–3.15 Å
Cl ×8 at 0.0632 0.2553 0.9417; neighbours 1 Ag at 2.49 Å, 4 Hg at 3.09–3.21 Å
Volume 226.9 Å³ per formula unit, formation energy -419 kJ/mol